## Mixtures of solids and their lowest-energy products at 0 K (calculated, machine-learned potential)

PbO2 + Sc2O3: no products of lower energy found

HfS2 + ZnS: no products of lower energy found

WS2 + Ag2S: no products of lower energy found

SiBr4 + KBr: no products of lower energy found

3 MnSe + 2 U ⟶ 3 Mn + U2Se3
Formation energies (kJ/mol): MnSe -184.8; U 0.0; Mn 0.0; U2Se3 -805.1.
ΔE = 3×(0.0) + 1×(-805.1) − 3×(-184.8) − 2×(0.0) ≈ -251 ± 30 kJ/mol

2 P2O5 + ZnO ⟶ ZnP4O11
Formation energies (kJ/mol): P2O5 -1522; ZnO -352; ZnP4O11 -3591.
ΔE = 1×(-3591) − 2×(-1522) − 1×(-352) = -195 ± 30 kJ/mol

* * *

EuN + PmN: no products of lower energy found
Sc2Se3 + 2 Y -> Sc + ScSe + 2 YSe   -181 ± 30 kJ/mol
3 WTe2 + 4 Sc -> 3 W + 2 Sc2Te3   -1246 ± 50 kJ/mol
MgS + Bi: no products of lower energy found
Cr2Te3 + 3 Pb -> 2 Cr + 3 PbTe   -31 ± 30 kJ/mol
TlI + Zn: no products of lower energy found
EuN + Be3N2: no products of lower energy found
CuTe + 2 CrTe3 -> 3 Te + Cr2CuTe4   -23 ± 40 kJ/mol
3 AsF5 + 5 Nd -> 3 As + 5 NdF3   -4668 ± 40 kJ/mol
BI3 + TiI4: no products of lower energy found

* * *

3 AsF5 + 5 Tb = 3 As + 5 TbF3
Formation energies (eV): AsF5 -13.22; Tb 0.00; As 0.00; TbF3 -17.60.
ΔE = 3×(0.00) + 5×(-17.60) − 3×(-13.22) − 5×(0.00) = -48.34 ± 0.5 eV

2 SbF5 + 5 Ba = 2 Sb + 5 BaF2
Formation energies (eV): SbF5 -13.96; Ba 0.00; Sb 0.00; BaF2 -12.58.
ΔE = 2×(0.00) + 5×(-12.58) − 2×(-13.96) − 5×(0.00) = -34.98 ± 0.3 eV

* * *

YbF3 + HgF2: no products of lower energy found
HfBr4 + TmBr3: no products of lower energy found
25 TiCl4 + 20 V → 3 Ti7Cl16 + 4 TiCl3 + 20 VCl2   -37.37 ± 0.8 eV
Cr2Se3 + RuSe2: no products of lower energy found

* * *

3 HfI4 + 4 Ce → 3 Hf + 4 CeI3   -11.80 ± 0.4 eV
2 SiS2 + Na2S → Na2Si2S5   -1.24 ± 0.2 eV

* * *

Dy2S3 + CaS: no products of lower energy found
GaCl3 + Al → Ga + AlCl3   -1.95 ± 0.1 eV
BeO + Ce2O3: no products of lower energy found